Relaxed crystal structures (computed, ±5 kJ/mol per atom)

AgGaO2
Space group R3m (No. 160), 12 atoms in the conventional cell
Cell: a = 2.952 Å, c = 18.128 Å
Ga ×3; neighbours 6 O at 1.96–2.02 Å
Ag ×3; neighbours 4 O at 2.14–2.51 Å
O ×3; neighbours 3 Ga at 1.96 Å, 1 Ag at 2.14 Å
O ×3; neighbours 3 Ga at 2.02 Å, 3 Ag at 2.51 Å
Volume 45.6 Å³ per formula unit, formation energy −560 kJ/mol
Same arrangement of atoms: AgAlO2

ZnSe2O5
Space group Pbcn (No. 60), 32 atoms in the conventional cell
Cell: a = 6.727 Å, b = 10.391 Å, c = 6.047 Å
Zn ×4; neighbours 6 O at 2.08–2.13 Å
Se ×8; neighbours 3 O at 1.66–1.82 Å
O ×4; neighbours 2 Se at 1.82 Å
O ×8; neighbours 1 Se at 1.66 Å, 1 Zn at 2.13 Å
O ×8; neighbours 1 Se at 1.69 Å, 2 Zn at 2.08–2.10 Å
Volume 105.7 Å³ per formula unit, formation energy −887 kJ/mol

Na3AlN2
Space group Ia-3 (No. 206), 96 atoms in the conventional cell
Cell: a = 10.547 Å
Na ×48; neighbours 4 N at 2.30–2.70 Å
Al ×16; neighbours 4 N at 1.93–2.04 Å
N ×8; neighbours 2 Al at 1.93 Å, 6 Na at 2.45 Å
N ×24; neighbours 2 Al at 2.04 Å, 6 Na at 2.30–2.70 Å
Volume 73.3 Å³ per formula unit, formation energy −184 kJ/mol
Same arrangement of atoms: Na3GaN2, Na3TiN2, Na3NiN2, Na3ScN2